## Relaxed crystal structures (computed, machine-learned potential, ±0.05 eV/atom)

Li5Mg
Space group Cm (No. 8), 12 atoms in the conventional cell
Cell: a = 10.666 Å, b = 3.315 Å, c = 7.323 Å, β = 109.93 °
Li ×2 at 0.0337 0.0000 0.0534
Li ×2 at 0.1962 0.5000 0.8851
Li ×2 at 0.3609 0.0000 0.7210
Li ×2 at 0.0276 0.0000 0.5610
Li ×2 at 0.1881 0.5000 0.3896
Mg ×2 at 0.3617 0.0000 0.2233
Volume 121.7 Å³ per formula unit, formation energy -0.014 eV/atom

LiMg2
Space group R32 (No. 155), 18 atoms in the conventional cell
Cell: a = 5.451 Å, c = 15.121 Å
Li ×6 at 0.0000 0.0000 0.1666
Mg ×9 at 0.9975 0.6642 0.3333
Mg ×3 at 0.3333 0.6667 0.1667
Volume 64.8 Å³ per formula unit, formation energy -0.024 eV/atom

LiMg
Space group Pm-3m (No. 221), 2 atoms in the conventional cell
Cell: a = 3.433 Å
Li ×1 at 0.0000 0.0000 0.0000
Mg ×1 at 0.5000 0.5000 0.5000
Volume 40.5 Å³ per formula unit, formation energy -0.052 eV/atom

LiMg3
Space group Pm-3m (No. 221), 4 atoms in the conventional cell
Cell: a = 4.434 Å
Li ×1 at 0.0000 0.0000 0.0000
Mg ×3 at 0.5000 0.5000 0.0000
Volume 87.2 Å³ per formula unit, formation energy -0.013 eV/atom

Li2Mg
Space group Cmmm (No. 65), 12 atoms in the conventional cell
Cell: a = 3.353 Å, b = 14.893 Å, c = 4.952 Å
Li ×2 at 0.0000 0.5000 0.5000
Li ×4 at 0.5000 0.6685 0.5000
Li ×2 at 0.5000 0.5000 0.0000
Mg ×4 at 0.5000 0.8370 0.0000
Volume 61.8 Å³ per formula unit, formation energy -0.028 eV/atom

LiMg
Space group P-6m2 (No. 187), 6 atoms in the conventional cell
Cell: a = 3.138 Å, c = 15.235 Å
Li ×2 at 0.3333 0.6667 0.6642
Li ×1 at 0.0000 0.0000 0.5000
Mg ×1 at 0.3333 0.6667 0.0000
Mg ×2 at 0.0000 0.0000 0.8280
Volume 43.3 Å³ per formula unit, formation energy -0.011 eV/atom

Li2Mg
Space group Cmcm (No. 63), 12 atoms in the conventional cell
Cell: a = 3.372 Å, b = 14.703 Å, c = 4.913 Å
Li ×4 at 0.5000 0.4139 0.2500
Li ×4 at 0.5000 0.7526 0.2500
Mg ×4 at 0.0000 0.5810 0.2500
Volume 60.9 Å³ per formula unit, formation energy -0.034 eV/atom

LiMg5
Space group Cm (No. 8), 12 atoms in the conventional cell
Cell: a = 11.557 Å, b = 3.169 Å, c = 7.478 Å, β = 104.51 °
Li ×2 at 0.8897 0.5000 0.2794
Mg ×2 at 0.9987 0.0000 0.0052
Mg ×2 at 0.6683 0.0000 0.3323
Mg ×2 at 0.5546 0.5000 0.6072
Mg ×2 at 0.8337 0.5000 0.6645
Mg ×2 at 0.7216 0.0000 0.9448
Volume 132.6 Å³ per formula unit, formation energy -0.019 eV/atom